Crystal structures of LaGe (computed, machine-learned potential, ±1.3 kJ/mol)

a) Cmcm, 52.5 Å³ per formula unit, energy above the lowest 0.0 kJ/mol
   La: 8 Ge at 3.13–3.30 Å, 9 La at 3.63–4.54 Å
   La: 6 Ge at 3.15–3.19 Å, 11 La at 3.75–4.54 Å
   Ge: 2 Ge at 2.63–2.77 Å, 7 La at 3.13–3.30 Å
b) Pnma, 52.6 Å³ per formula unit, energy above the lowest 1.3 kJ/mol
   La: 7 Ge at 3.15–3.36 Å, 10 La at 3.84–4.52 Å
   Ge: 2 Ge at 2.67 Å, 7 La at 3.15–3.36 Å

---

Relaxed crystal structure (±1.2 kcal/mol per atom)

LaVGe3
Space group P6_3/mmc (No. 194), 10 atoms in the conventional cell
Cell: a = 6.221 Å, c = 5.700 Å
La ×2 at 0.6667 0.3333 0.2500; neighbours 12 Ge at 3.13–3.22 Å, 6 V at 3.86 Å, 6 La at 4.59 Å
V ×2 at 0.0000 0.0000 0.0000; neighbours 6 Ge at 2.54 Å, 2 V at 2.85 Å, 6 La at 3.86 Å
Ge ×6 at 0.8050 0.6101 0.7500; neighbours 2 V at 2.54 Å, 2 Ge at 2.58 Å, 4 La at 3.13–3.22 Å
Volume 95.5 Å³ per formula unit, formation energy -71 kcal/mol

---

Relaxed crystal structures (±0.03 eV per atom)

Na3LaGe3P6O24
Space group P1 (No. 1), 111 atoms in the conventional cell
Cell: a = 8.311 Å, b = 8.321 Å, c = 21.939 Å, α = 89.96 °, β = 89.76 °, γ = 60.37 °
Na: neighbours 6 to 10 O at 2.17–3.04 Å
La: neighbours 7 to 9 O at 2.20–3.39 Å
Ge: neighbours 6 O at 1.80–2.07 Å
P: neighbours 4 O at 1.49–1.58 Å
O: neighbours 1 P at 1.49–1.58 Å, 0 to 1 La at 2.20–3.39 Å, 0 to 2 Na at 2.17–3.04 Å, 0 to 1 Ge at 1.80–2.07 Å
Volume 439.6 Å³ per formula unit, formation energy -91.27 eV per formula unit

---

NaLaGeP2SO12
Space group Cc (No. 9), 72 atoms in the conventional cell
Cell: a = 15.724 Å, b = 7.977 Å, c = 8.933 Å, β = 118.72 °
Na ×4 at 0.8327 0.7888 0.4802; neighbours 6 O at 2.19–2.40 Å
La ×4 at 0.0925 0.2691 0.0727; neighbours 8 O at 2.34–3.37 Å
Ge ×4 at 0.8641 0.7346 0.9221; neighbours 5 O at 1.81–1.86 Å
P ×4 at 0.9613 0.4803 0.2359; neighbours 4 O at 1.50–1.57 Å
P ×4 at 0.8558 0.9352 0.2200; neighbours 4 O at 1.49–1.59 Å
S ×4 at 0.1740 0.9436 0.3026; neighbours 4 O at 1.44–1.53 Å
O ×4 at 0.8819 0.5980 0.1014; neighbours 1 P at 1.56 Å, 1 Ge at 1.84 Å
O ×4 at 0.0818 0.9443 0.1474; neighbours 1 S at 1.45 Å, 1 La at 2.70 Å
O ×4 at 0.8597 0.9185 0.0457; neighbours 1 P at 1.59 Å, 1 Ge at 1.86 Å, 1 Na at 2.40 Å
O ×4 at 0.0573 0.4301 0.8304; neighbours 1 P at 1.51 Å, 1 La at 2.34 Å
O ×4 at 0.9373 0.1585 0.8607; neighbours 1 P at 1.49 Å, 1 Na at 2.39 Å, 1 La at 2.42 Å
O ×4 at 0.1687 0.1000 0.9544; neighbours 1 S at 1.44 Å, 1 La at 2.36 Å
O ×4 at 0.9256 0.5688 0.8666; neighbours 1 P at 1.57 Å, 1 Ge at 1.84 Å, 1 La at 3.37 Å
O ×4 at 0.8706 0.8709 0.7615; neighbours 1 P at 1.58 Å, 1 Ge at 1.84 Å, 1 Na at 2.38 Å
O ×4 at 0.2378 0.1873 0.7785; neighbours 1 S at 1.53 Å, 1 Ge at 1.81 Å
O ×4 at 0.9730 0.3253 0.1524; neighbours 1 P at 1.50 Å, 1 Na at 2.19 Å, 1 La at 2.35 Å
O ×4 at 0.2196 0.1083 0.3248; neighbours 1 S at 1.46 Å, 1 Na at 2.19 Å, 1 La at 2.53 Å
O ×4 at 0.7563 0.8904 0.1926; neighbours 1 P at 1.51 Å, 1 Na at 2.39 Å, 1 La at 2.46 Å
Volume 245.7 Å³ per formula unit, formation energy -43.54 eV per formula unit

---

Na5La2SiGe2P5O24
Space group P1 (No. 1), 117 atoms in the conventional cell
Cell: a = 8.629 Å, b = 8.854 Å, c = 22.045 Å, α = 89.30 °, β = 88.15 °, γ = 61.86 °
Na: neighbours 5 to 8 O at 2.14–3.05 Å
La: neighbours 7 to 9 O at 2.26–3.21 Å
Si: neighbours 4 O at 1.58–1.75 Å
Ge: neighbours 4 to 6 O at 1.73–1.96 Å
P: neighbours 4 O at 1.48–1.61 Å
O: neighbours 0 to 1 P at 1.48–1.61 Å, 0 to 3 Na at 2.14–3.05 Å, 0 to 2 La at 2.26–3.21 Å, 0 to 1 Ge at 1.73–1.96 Å, 0 to 1 Si at 1.58–1.75 Å
Volume 494.8 Å³ per formula unit, formation energy -103.97 eV per formula unit

---

Na4LaSi2GePO12
Space group Cc (No. 9), 84 atoms in the conventional cell
Cell: a = 15.917 Å, b = 8.830 Å, c = 8.588 Å, β = 122.41 °
Na ×4 at 0.8369 0.1114 0.7957; neighbours 7 O at 2.17–2.79 Å
Na ×4 at 0.9785 0.5866 0.6711; neighbours 7 O at 2.31–2.83 Å
Na ×4 at 0.1738 0.0882 0.7216; neighbours 7 O at 2.41–2.77 Å
Na ×4 at 0.2252 0.2206 0.4618; neighbours 5 O at 2.20–2.86 Å
La ×4 at 0.0876 0.2374 0.9864; neighbours 8 O at 2.31–2.79 Å
Si ×4 at 0.9870 0.9464 0.7400; neighbours 4 O at 1.58–1.69 Å
Si ×4 at 0.8484 0.4393 0.7324; neighbours 4 O at 1.59–1.70 Å
Ge ×4 at 0.8754 0.7672 0.9344; neighbours 5 O at 1.80–1.93 Å
P ×4 at 0.1752 0.4279 0.8121; neighbours 4 O at 1.51–1.57 Å
O ×4 at 0.2115 0.4116 0.0131; neighbours 1 P at 1.51 Å, 1 Na at 2.17 Å, 1 La at 2.41 Å
O ×4 at 0.1036 0.9835 0.8898; neighbours 1 Si at 1.63 Å, 3 Na at 2.43–2.52 Å, 1 La at 2.45 Å
O ×4 at 0.9629 0.4154 0.8873; neighbours 1 Si at 1.59 Å, 1 La at 2.31 Å, 2 Na at 2.31–2.51 Å
O ×4 at 0.8396 0.6160 0.0346; neighbours 1 Si at 1.70 Å, 1 Ge at 1.84 Å, 2 Na at 2.58 Å
O ×4 at 0.9318 0.8838 0.1558; neighbours 1 Si at 1.69 Å, 1 Ge at 1.91 Å, 1 Na at 2.38 Å, 1 La at 2.79 Å
O ×4 at 0.0865 0.6780 0.2011; neighbours 1 P at 1.53 Å, 2 Na at 2.44–2.83 Å, 1 La at 2.55 Å
O ×4 at 0.7619 0.6414 0.2450; neighbours 1 Si at 1.60 Å, 3 Na at 2.34–2.41 Å, 1 La at 2.60 Å
O ×4 at 0.9735 0.1642 0.0829; neighbours 1 Si at 1.58 Å, 2 Na at 2.30–2.31 Å, 1 La at 2.45 Å
O ×4 at 0.1513 0.4071 0.2566; neighbours 1 P at 1.52 Å, 3 Na at 2.23–2.79 Å, 1 La at 2.48 Å
O ×4 at 0.7606 0.8717 0.7857; neighbours 1 P at 1.57 Å, 1 Ge at 1.82 Å, 3 Na at 2.42–2.86 Å
O ×4 at 0.9423 0.8776 0.8594; neighbours 1 Si at 1.64 Å, 1 Ge at 1.80 Å, 1 Na at 2.53 Å
O ×4 at 0.8365 0.6276 0.7332; neighbours 1 Si at 1.67 Å, 1 Ge at 1.93 Å, 3 Na at 2.20–2.61 Å
Volume 254.8 Å³ per formula unit, formation energy -56.35 eV per formula unit

---

Relaxed crystal structures (±0.05 eV/atom)

La15CuGe9
Space group P6_3mc (No. 186), 50 atoms in the conventional cell
Cell: a = 15.664 Å, c = 6.842 Å
La ×12; neighbours 6 Ge at 3.21–3.36 Å, 9 La at 3.44–4.85 Å
La ×6; neighbours 1 Cu at 2.91 Å, 5 Ge at 3.14–3.59 Å, 10 La at 3.69–4.18 Å
La ×6; neighbours 5 Ge at 3.09–3.90 Å, 10 La at 3.82–4.08 Å
La ×6; neighbours 1 Cu at 2.94 Å, 5 Ge at 3.09–3.85 Å, 10 La at 3.69–4.18 Å
Cu ×2; neighbours 6 La at 2.91–2.94 Å
Ge ×6; neighbours 9 La at 3.09–3.90 Å
Ge ×6; neighbours 9 La at 3.14–3.85 Å
Ge ×6; neighbours 9 La at 3.09–3.59 Å
Volume 726.9 Å³ per formula unit, formation energy -0.716 eV/atom

ZrAu2Hg
Space group F-43m (No. 216), 16 atoms in the conventional cell
Cell: a = 6.642 Å
Zr ×4; neighbours 10 Au at 2.88–3.32 Å, 4 Hg at 2.88 Å
Hg ×4; neighbours 4 Zr at 2.88 Å, 10 Au at 2.88–3.32 Å
Au ×4; neighbours 4 Hg at 2.88 Å, 4 Au at 2.88 Å, 6 Zr at 3.32 Å
Au ×4; neighbours 4 Au at 2.88 Å, 4 Zr at 2.88 Å, 6 Hg at 3.32 Å
Volume 73.3 Å³ per formula unit, formation energy -0.371 eV/atom

MgHg2V2O6
Space group P1 (No. 1), 11 atoms in the conventional cell
Cell: a = 3.587 Å, b = 6.991 Å, c = 7.745 Å, α = 89.19 °, β = 89.98 °, γ = 89.71 °
Mg ×1; neighbours 4 O at 1.91–2.38 Å
V ×1; neighbours 5 O at 1.59–1.91 Å
V ×1; neighbours 5 O at 1.59–2.12 Å
Hg ×1
Hg ×1
O ×1; neighbours 1 V at 1.78 Å, 2 Mg at 1.96 Å
O ×1; neighbours 1 V at 1.67 Å, 1 Mg at 1.91 Å
O ×1; neighbours 1 V at 1.59 Å
O ×1; neighbours 1 V at 1.59 Å
O ×1; neighbours 3 V at 1.88–2.12 Å, 1 Mg at 2.38 Å
O ×1; neighbours 3 V at 1.91 Å
Volume 194.2 Å³ per formula unit, formation energy -1.922 eV/atom

AlH7C2SCl4
Space group P2_1/c (No. 14), 120 atoms in the conventional cell
Cell: a = 14.293 Å, b = 10.864 Å, c = 12.022 Å, β = 90.55 °
Al ×4; neighbours 4 Cl at 2.13–2.14 Å
Al ×4; neighbours 4 Cl at 2.13–2.14 Å
H ×4; neighbours 1 S at 1.35 Å
H ×4; neighbours 1 S at 1.34 Å
H ×4; neighbours 1 C at 1.09 Å
H ×4; neighbours 1 C at 1.08 Å
H ×4; neighbours 1 C at 1.09 Å
H ×4; neighbours 1 C at 1.09 Å
H ×4; neighbours 1 C at 1.09 Å
H ×4; neighbours 1 C at 1.08 Å
H ×4; neighbours 1 C at 1.09 Å
H ×4; neighbours 1 C at 1.09 Å
H ×4; neighbours 1 C at 1.09 Å
H ×4; neighbours 1 C at 1.09 Å
H ×4; neighbours 1 C at 1.09 Å
H ×4; neighbours 1 C at 1.09 Å
C ×4; neighbours 3 H at 1.08 Å, 1 S at 1.79 Å
C ×4; neighbours 3 H at 1.08 Å, 1 S at 1.80 Å
C ×4; neighbours 3 H at 1.09 Å, 1 S at 1.79 Å
C ×4; neighbours 3 H at 1.09 Å, 1 S at 1.79 Å
S ×4; neighbours 1 H at 1.35 Å, 2 C at 1.79 Å
S ×4; neighbours 1 H at 1.34 Å, 2 C at 1.79 Å
Cl ×4; neighbours 1 Al at 2.14 Å
Cl ×4; neighbours 1 Al at 2.13 Å
Cl ×4; neighbours 1 Al at 2.13 Å
Cl ×4; neighbours 1 Al at 2.14 Å
Cl ×4; neighbours 1 Al at 2.13 Å
Cl ×4; neighbours 1 Al at 2.14 Å
Cl ×4; neighbours 1 Al at 2.14 Å
Cl ×4; neighbours 1 Al at 2.13 Å
Volume 233.3 Å³ per formula unit, formation energy -0.744 eV/atom

Na4MoO5
Space group P-1 (No. 2), 40 atoms in the conventional cell
Cell: a = 5.609 Å, b = 9.898 Å, c = 9.921 Å, α = 113.30 °, β = 96.45 °, γ = 96.25 °
Na ×2; neighbours 6 O at 2.27–2.52 Å
Na ×2; neighbours 6 O at 2.31–2.50 Å
Na ×2; neighbours 6 O at 2.30–2.61 Å
Na ×1; neighbours 6 O at 2.31–2.75 Å
Na ×1; neighbours 6 O at 2.36–2.66 Å
Na ×2; neighbours 6 O at 2.28–2.43 Å
Na ×2; neighbours 6 O at 2.27–2.46 Å
Na ×2; neighbours 6 O at 2.23–2.69 Å
Na ×2; neighbours 6 O at 2.24–2.69 Å
Mo ×2; neighbours 5 O at 1.80–1.90 Å
Mo ×2; neighbours 5 O at 1.81–1.92 Å
O ×2; neighbours 1 Mo at 1.89 Å, 5 Na at 2.33–2.50 Å
O ×2; neighbours 1 Mo at 1.85 Å, 5 Na at 2.33–2.66 Å
O ×2; neighbours 1 Mo at 1.81 Å, 5 Na at 2.31–2.47 Å
O ×2; neighbours 1 Mo at 1.92 Å, 5 Na at 2.28–2.69 Å
O ×2; neighbours 1 Mo at 1.85 Å, 4 Na at 2.27–2.43 Å
O ×2; neighbours 1 Mo at 1.89 Å, 5 Na at 2.30–2.61 Å
O ×2; neighbours 1 Mo at 1.80 Å, 5 Na at 2.31–2.52 Å
O ×2; neighbours 1 Mo at 1.86 Å, 4 Na at 2.23–2.42 Å
O ×2; neighbours 1 Mo at 1.90 Å, 5 Na at 2.24–2.69 Å
O ×2; neighbours 1 Mo at 1.89 Å, 5 Na at 2.28–2.75 Å
Volume 123.9 Å³ per formula unit, formation energy -2.041 eV/atom

CeAsSe
Space group Pnma (No. 62), 24 atoms in the conventional cell
Cell: a = 5.757 Å, b = 5.732 Å, c = 17.687 Å
Ce ×4; neighbours 5 Se at 2.98–3.08 Å, 4 As at 3.25–3.28 Å
Ce ×4; neighbours 5 Se at 2.95–3.05 Å, 4 As at 3.11–3.25 Å
As ×8; neighbours 2 As at 2.51–2.53 Å, 4 Ce at 3.11–3.28 Å
Se ×4; neighbours 5 Ce at 2.95–3.05 Å
Se ×4; neighbours 5 Ce at 2.97–3.08 Å
Volume 73.0 Å³ per formula unit, formation energy -1.744 eV/atom

Cu17Ta32O96
Space group Pmmm (No. 47), 145 atoms in the conventional cell
Cell: a = 7.477 Å, b = 7.503 Å, c = 30.123 Å
Cu ×2; neighbours 4 O at 1.98 Å
Cu ×2; neighbours 4 O at 1.98 Å
Cu ×2; neighbours 4 O at 1.97–1.99 Å
Cu ×2; neighbours 4 O at 1.98 Å
Cu ×1; neighbours 4 O at 2.09 Å
Cu ×2; neighbours 4 O at 1.96 Å
Cu ×1; neighbours 4 O at 1.96 Å
Cu ×1; neighbours 4 O at 1.97 Å
Cu ×2; neighbours 4 O at 1.97 Å
Cu ×2; neighbours 4 O at 1.96–1.98 Å
O ×4; neighbours 2 Ta at 1.92 Å
O ×4; neighbours 2 Ta at 1.92 Å
O ×4; neighbours 2 Ta at 1.92 Å
O ×4; neighbours 2 Ta at 1.95 Å, 1 Cu at 2.09 Å
O ×4; neighbours 1 Cu at 1.98 Å, 2 Ta at 2.03 Å
O ×4; neighbours 1 Cu at 1.98 Å, 2 Ta at 2.03 Å
O ×4; neighbours 1 Cu at 1.97 Å, 2 Ta at 2.04 Å
O ×4; neighbours 1 Cu at 1.99 Å, 2 Ta at 2.02 Å
O ×8; neighbours 1 Cu at 1.98 Å, 2 Ta at 2.00–2.02 Å
O ×8; neighbours 1 Cu at 1.98 Å, 2 Ta at 1.99–2.04 Å
O ×4; neighbours 2 Ta at 1.91 Å
O ×4; neighbours 2 Ta at 1.91 Å
O ×4; neighbours 2 Ta at 1.92 Å
O ×4; neighbours 2 Ta at 1.91 Å
O ×8; neighbours 1 Cu at 1.96 Å, 2 Ta at 1.97–2.01 Å
O ×4; neighbours 1 Cu at 1.96 Å, 2 Ta at 1.99 Å
O ×4; neighbours 1 Cu at 1.97 Å, 2 Ta at 2.00 Å
O ×4; neighbours 1 Cu at 1.97 Å, 2 Ta at 2.02 Å
O ×4; neighbours 1 Cu at 1.97 Å, 2 Ta at 2.02 Å
O ×4; neighbours 1 Cu at 1.98 Å, 2 Ta at 2.00 Å
O ×4; neighbours 1 Cu at 1.96 Å, 2 Ta at 2.02 Å
Ta ×8; neighbours 6 O at 1.91–2.03 Å
Ta ×8; neighbours 6 O at 1.91–2.03 Å
Ta ×8; neighbours 6 O at 1.92–2.02 Å
Ta ×8; neighbours 6 O at 1.91–2.04 Å
Volume 1689.9 Å³ per formula unit, formation energy -2.556 eV/atom

Na4ZnTaSi2PO12
Space group Cc (No. 9), 84 atoms in the conventional cell
Cell: a = 15.135 Å, b = 9.095 Å, c = 8.895 Å, β = 124.91 °
Na ×4; neighbours 7 O at 2.27–2.87 Å
Na ×4; neighbours 7 O at 2.28–2.92 Å
Na ×4; neighbours 7 O at 2.36–2.68 Å
Na ×4; neighbours 6 O at 2.34–2.80 Å
Ta ×4; neighbours 6 O at 1.93–2.08 Å
Zn ×4; neighbours 5 O at 1.95–2.27 Å
Si ×4; neighbours 4 O at 1.59–1.68 Å
Si ×4; neighbours 4 O at 1.57–1.68 Å
P ×4; neighbours 4 O at 1.49–1.58 Å
O ×4; neighbours 1 P at 1.49 Å, 1 Zn at 2.02 Å, 1 Na at 2.27 Å
O ×4; neighbours 1 Si at 1.59 Å, 1 Zn at 1.95 Å, 2 Na at 2.36–2.67 Å
O ×4; neighbours 1 Si at 1.57 Å, 1 Zn at 1.95 Å, 1 Na at 2.32 Å
O ×4; neighbours 1 Si at 1.68 Å, 1 Ta at 1.93 Å, 2 Na at 2.42–2.80 Å
O ×4; neighbours 1 Si at 1.68 Å, 1 Ta at 1.94 Å, 2 Na at 2.84–2.87 Å
O ×4; neighbours 1 P at 1.58 Å, 1 Ta at 1.96 Å, 1 Na at 2.92 Å
O ×4; neighbours 1 Si at 1.60 Å, 1 Zn at 2.27 Å, 3 Na at 2.35–2.37 Å
O ×4; neighbours 1 Si at 1.59 Å, 1 Zn at 2.03 Å, 3 Na at 2.28–2.51 Å
O ×4; neighbours 1 P at 1.50 Å, 3 Na at 2.34–2.44 Å
O ×4; neighbours 1 P at 1.57 Å, 1 Ta at 2.08 Å, 3 Na at 2.46–2.69 Å
O ×4; neighbours 1 Si at 1.65 Å, 1 Ta at 1.98 Å, 3 Na at 2.46–2.91 Å
O ×4; neighbours 1 Si at 1.67 Å, 1 Ta at 1.99 Å, 3 Na at 2.50–2.68 Å
Volume 251.0 Å³ per formula unit, formation energy -2.653 eV/atom

---

### KLaGeSe4
Space group P2_1 (No. 4), 14 atoms in the conventional cell
Cell: a = 6.873 Å, b = 7.003 Å, c = 8.915 Å, β = 108.07 °
K ×2 at 0.2419 0.4935 0.4371; neighbours 8 Se at 3.33–3.85 Å
La ×2 at 0.2679 0.5006 0.9448; neighbours 7 Se at 3.02–3.19 Å
Ge ×2 at 0.7164 0.4705 0.8137; neighbours 4 Se at 2.31–2.35 Å
Se ×2 at 0.0833 0.9222 0.9221; neighbours 1 Ge at 2.35 Å, 2 La at 3.05–3.19 Å, 1 K at 3.33 Å
Se ×2 at 0.5105 0.7441 0.7770; neighbours 1 Ge at 2.34 Å, 2 La at 3.06–3.08 Å, 2 K at 3.41–3.49 Å
Se ×2 at 0.5304 0.7266 0.2359; neighbours 1 Ge at 2.35 Å, 2 La at 3.10 Å, 2 K at 3.41–3.47 Å
Se ×2 at 0.9127 0.4658 0.6447; neighbours 1 Ge at 2.31 Å, 1 La at 3.02 Å, 3 K at 3.34–3.85 Å
Volume 204.0 Å³ per formula unit, formation energy −1.369 eV/atom

---

### Nd2In
Space group P6_3/mmc (No. 194), 6 atoms in the conventional cell
Cell: a = 5.463 Å, c = 6.822 Å
Nd ×2 at 0.0000 0.0000 0.5000; neighbours 8 Nd at 3.41–3.59 Å, 6 In at 3.59 Å
Nd ×2 at 0.3333 0.6667 0.7500; neighbours 5 In at 3.15–3.41 Å, 12 Nd at 3.59–4.65 Å
In ×2 at 0.6667 0.3333 0.7500; neighbours 11 Nd at 3.15–3.59 Å
Volume 88.1 Å³ per formula unit, formation energy −0.477 eV/atom